## Relaxed crystal structures (calculated, ±0.03 eV/atom)

### V2O5
Space group P1 (No. 1), 105 atoms in the conventional cell
Cell: a = 11.290 Å, b = 11.740 Å, c = 11.821 Å, α = 88.16 °, β = 87.96 °, γ = 85.58 °
V: neighbours 4 to 6 O at 1.57–2.74 Å, 0 to 2 V at 2.62–2.74 Å
O: neighbours 1 to 3 V at 1.57–2.74 Å, 0 to 1 O at 1.44–1.48 Å
Volume 104.0 Å³ per formula unit, formation energy -2.154 eV/atom

---

### SrNdCrSnO6
Space group F-43m (No. 216), 40 atoms in the conventional cell
Cell: a = 7.863 Å
Sr ×4 at 0.5000 0.5000 0.5000; neighbours 12 O at 2.78 Å
Nd ×4 at 0.0000 0.0000 0.0000; neighbours 12 O at 2.78 Å
Cr ×4 at 0.7500 0.2500 0.7500; neighbours 6 O at 1.94 Å
Sn ×4 at 0.2500 0.2500 0.7500; neighbours 6 O at 2.00 Å
O ×24 at 0.9962 0.2500 0.7500; neighbours 1 Cr at 1.94 Å, 1 Sn at 2.00 Å, 2 Sr at 2.78 Å, 2 Nd at 2.78 Å
Volume 121.5 Å³ per formula unit, formation energy -2.757 eV/atom

---

### Na8Al2Hf2Si5SO24
Space group P1 (No. 1), 126 atoms in the conventional cell
Cell: a = 8.903 Å, b = 8.920 Å, c = 21.586 Å, α = 90.08 °, β = 90.34 °, γ = 119.58 °
Na: neighbours 6 to 8 O at 2.28–3.04 Å
Hf: neighbours 6 O at 1.92–2.29 Å
Al: neighbours 5 to 6 O at 1.77–2.21 Å
Si: neighbours 4 O at 1.60–1.65 Å
S: neighbours 4 O at 1.45–1.49 Å
O: neighbours 0 to 1 Si at 1.60–1.65 Å, 0 to 1 Al at 1.77–2.21 Å, 1 to 3 Na at 2.28–3.04 Å, 0 to 1 Hf at 1.92–2.29 Å, 0 to 1 S at 1.45–1.49 Å
Volume 496.9 Å³ per formula unit, formation energy -2.887 eV/atom

---

### CrVO5
Space group Pnma (No. 62), 28 atoms in the conventional cell
Cell: a = 7.430 Å, b = 6.562 Å, c = 7.418 Å
V ×4 at 0.8424 0.2500 0.2554; neighbours 6 O at 1.62–2.20 Å
Cr ×4 at 0.8805 0.7500 0.3626; neighbours 4 O at 1.64–1.66 Å
O ×4 at 0.9441 0.2500 0.5017; neighbours 1 Cr at 1.65 Å, 1 V at 1.98 Å
O ×4 at 0.8682 0.7500 0.8099; neighbours 2 V at 1.62–2.20 Å
O ×8 at 0.8831 0.9556 0.2331; neighbours 1 Cr at 1.66 Å, 1 V at 1.96 Å
O ×4 at 0.7985 0.2500 0.9914; neighbours 1 Cr at 1.64 Å, 1 V at 1.99 Å
Volume 90.4 Å³ per formula unit, formation energy -1.951 eV/atom